Relaxed crystal structure (computed, from a machine-learned potential, ±0.03 eV per atom)

Pr3VGeO9
Space group P2_1/c (No. 14), 56 atoms in the conventional cell
Cell: a = 7.046 Å, b = 12.476 Å, c = 9.802 Å, β = 115.68 °
Pr ×4 at 0.5466 0.3657 0.8812; neighbours 8 O at 2.40–2.62 Å
Pr ×4 at 0.8948 0.3632 0.6575; neighbours 8 O at 2.37–2.74 Å
Pr ×4 at 0.1379 0.1075 0.6280; neighbours 7 O at 2.33–2.55 Å
V ×4 at 0.7223 0.6633 0.5208; neighbours 4 O at 1.69–1.73 Å
Ge ×4 at 0.6936 0.0990 0.7447; neighbours 4 O at 1.73–1.79 Å
O ×4 at 0.5221 0.3326 0.6282; neighbours 1 V at 1.71 Å, 2 Pr at 2.45–2.54 Å
O ×4 at 0.5602 0.5745 0.9084; neighbours 1 Ge at 1.79 Å, 3 Pr at 2.34–2.62 Å
O ×4 at 0.7815 0.5437 0.6149; neighbours 1 V at 1.71 Å, 2 Pr at 2.37–2.46 Å
O ×4 at 0.6691 0.1708 0.8877; neighbours 1 Ge at 1.73 Å, 2 Pr at 2.46–2.57 Å
O ×4 at 0.7490 0.7505 0.6657; neighbours 1 V at 1.73 Å, 3 Pr at 2.41–2.74 Å
O ×4 at 0.8756 0.4203 0.8840; neighbours 4 Pr at 2.33–2.40 Å
O ×4 at 0.8190 0.1666 0.6463; neighbours 1 Ge at 1.78 Å, 3 Pr at 2.44–2.50 Å
O ×4 at 0.0956 0.2894 0.5330; neighbours 1 V at 1.69 Å, 2 Pr at 2.42 Å
O ×4 at 0.2186 0.4664 0.7179; neighbours 1 Ge at 1.75 Å, 2 Pr at 2.46–2.51 Å
Volume 194.1 Å³ per formula unit, formation energy -44.66 eV per formula unit